Polymorphs of Mo3Te4Se2 (calculated, machine-learned potential, ±7 meV/atom)

1) P3m1, 307.5 Å³ per formula unit, energy above the lowest 0 meV/atom; a = 3.428 Å, c = 30.209 Å
   Te: 3 Mo at 2.70 Å
   Mo: 0 to 6 Se at 2.56 Å, 0 to 6 Te at 2.70 Å, 0 to 6 Mo at 3.43 Å
   Se: 3 Mo at 2.56 Å

2) P-6m2, 300.8 Å³ per formula unit, energy above the lowest 1 meV/atom; a = 3.430 Å, c = 29.530 Å
   Te: 3 Mo at 2.70 Å
   Mo: 0 to 6 Te at 2.70 Å, 0 to 6 Mo at 3.43 Å, 0 to 6 Se at 2.56 Å
   Se: 3 Mo at 2.56 Å

* * *

Polymorphs of Mo3WS8 (±1.9 kcal/mol)

a) P3m1, 283.5 Å³ per formula unit, energy above the lowest 0.1 kcal/mol
   Mo: 6 S at 2.40 Å
   W: 6 S at 2.40 Å
   S: 0 to 3 Mo at 2.40 Å, 0 to 3 W at 2.40 Å
b) P3m1, 283.0 Å³ per formula unit, energy above the lowest 0.0 kcal/mol
   Mo: 6 S at 2.40 Å
   W: 6 S at 2.40 Å
   S: 0 to 3 Mo at 2.40 Å, 0 to 3 W at 2.40 Å

* * *

Polymorphs of Mo3WSe6S2 (±7 meV/atom)

A) P3m1, 310.9 Å³ per formula unit, relative energy 17 meV/atom; a = 3.242 Å, c = 34.146 Å
   Mo: 0 to 6 Se at 2.51 Å, 0 to 6 S at 2.42 Å
   W: 6 Se at 2.52 Å
   Se: 0 to 3 Mo at 2.51 Å, 0 to 3 W at 2.52 Å
   S: 3 Mo at 2.42 Å
B) P3m1, 311.6 Å³ per formula unit, relative energy 1 meV/atom; a = 3.240 Å, c = 34.262 Å
   Mo: 6 Se at 2.51 Å
   W: 6 S at 2.42 Å
   Se: 3 Mo at 2.51 Å
   S: 3 W at 2.42 Å
C) P3m1, 315.0 Å³ per formula unit, relative energy 0 meV/atom; a = 3.241 Å, c = 34.627 Å
   Mo: 6 Se at 2.51 Å
   W: 6 S at 2.42 Å
   Se: 3 Mo at 2.51 Å
   S: 3 W at 2.42 Å

* * *

Polymorphs of Mo3WTe2Se2S4 (±8 kJ/mol)

1) P3m1, 313.7 Å³ per formula unit, relative energy 46.6 kJ/mol; a = 3.269 Å, c = 33.897 Å
   Te: 3 W at 2.68 Å, 6 Te at 3.27 Å
   Mo: 0 to 6 Se at 2.52 Å, 0 to 6 S at 2.43 Å
   W: 6 Te at 2.68 Å, 6 W at 3.27 Å
   Se: 3 Mo at 2.52 Å
   S: 3 Mo at 2.43 Å
2) P3m1, 324.1 Å³ per formula unit, relative energy 18.8 kJ/mol; a = 3.266 Å, c = 35.089 Å
   Te: 3 Mo at 2.68 Å, 6 Te at 3.27 Å
   Mo: 0 to 6 S at 2.43 Å, 0 to 6 Te at 2.68 Å, 0 to 6 Mo at 3.27 Å
   W: 6 Se at 2.52 Å
   Se: 3 W at 2.52 Å
   S: 3 Mo at 2.43 Å
3) P3m1, 314.0 Å³ per formula unit, relative energy 4.0 kJ/mol; a = 3.264 Å, c = 34.027 Å
   Te: 3 Mo at 2.67 Å, 6 Te at 3.26 Å
   Mo: 0 to 6 Se at 2.52 Å, 0 to 6 S at 2.43 Å, 0 to 6 Te at 2.67 Å, 0 to 6 Mo at 3.26 Å
   W: 6 S at 2.43 Å
   Se: 3 Mo at 2.52 Å
   S: 0 to 3 W at 2.43 Å, 0 to 3 Mo at 2.43 Å
4) P3m1, 327.8 Å³ per formula unit, relative energy 0.0 kJ/mol; a = 3.263 Å, c = 35.539 Å
   Te: 3 Mo at 2.68 Å, 6 Te at 3.26 Å
   Mo: 0 to 6 S at 2.42 Å, 0 to 6 Se at 2.52 Å, 0 to 6 Te at 2.68 Å, 0 to 6 Mo at 3.26 Å
   W: 6 S at 2.43 Å
   Se: 3 Mo at 2.52 Å
   S: 0 to 3 W at 2.43 Å, 0 to 3 Mo at 2.42 Å
5) P3m1, 318.1 Å³ per formula unit, relative energy 45.9 kJ/mol; a = 3.268 Å, c = 34.392 Å
   Te: 3 W at 2.68 Å, 6 Te at 3.27 Å
   Mo: 0 to 6 S at 2.43 Å, 0 to 6 Se at 2.52 Å
   W: 6 Te at 2.68 Å, 6 W at 3.27 Å
   Se: 3 Mo at 2.52 Å
   S: 3 Mo at 2.43 Å
6) P3m1, 324.9 Å³ per formula unit, relative energy 19.8 kJ/mol; a = 3.265 Å, c = 35.201 Å
   Te: 3 Mo at 2.68 Å, 6 Te at 3.26 Å
   Mo: 0 to 6 S at 2.43 Å, 0 to 6 Te at 2.68 Å, 0 to 6 Mo at 3.26 Å
   W: 6 Se at 2.52 Å
   Se: 3 W at 2.52 Å
   S: 3 Mo at 2.43 Å

* * *

Polymorphs of Mo3WTe4S4 (±7 meV/atom)

A) P3m1, 339.2 Å³ per formula unit, energy above the lowest 2 meV/atom
   Te: 3 Mo at 2.68 Å
   Mo: 0 to 6 Te at 2.68 Å, 0 to 6 Mo at 3.32 Å, 0 to 6 S at 2.44 Å
   W: 6 S at 2.44 Å
   S: 0 to 3 W at 2.44 Å, 0 to 3 Mo at 2.44 Å

B) P3m1, 338.2 Å³ per formula unit, energy above the lowest 1 meV/atom
   Te: 3 Mo at 2.68 Å
   Mo: 0 to 6 Te at 2.68 Å, 0 to 6 Mo at 3.32 Å, 0 to 6 S at 2.44 Å
   W: 6 S at 2.44 Å
   S: 0 to 3 Mo at 2.44 Å, 0 to 3 W at 2.44 Å

C) P3m1, 327.7 Å³ per formula unit, energy above the lowest 4 meV/atom
   Te: 3 Mo at 2.68 Å
   Mo: 0 to 6 Te at 2.68 Å, 0 to 6 Mo at 3.32 Å, 0 to 6 S at 2.44 Å
   W: 6 S at 2.44 Å
   S: 0 to 3 Mo at 2.44 Å, 0 to 3 W at 2.44 Å

D) P3m1, 338.5 Å³ per formula unit, energy above the lowest 36 meV/atom
   Te: 0 to 3 W at 2.69 Å, 0 to 3 Mo at 2.68 Å
   Mo: 0 to 6 S at 2.44 Å, 0 to 6 Te at 2.68 Å, 0 to 6 Mo at 3.33 Å
   W: 6 Te at 2.69 Å, 6 W at 3.33 Å
   S: 3 Mo at 2.44 Å

E) P3m1, 339.2 Å³ per formula unit, energy above the lowest 3 meV/atom
   Te: 3 Mo at 2.68 Å
   Mo: 0 to 6 S at 2.44 Å, 0 to 6 Te at 2.68 Å, 0 to 6 Mo at 3.32 Å
   W: 6 S at 2.44 Å
   S: 0 to 3 W at 2.44 Å, 0 to 3 Mo at 2.44 Å

F) P3m1, 327.5 Å³ per formula unit, energy above the lowest 39 meV/atom
   Te: 0 to 3 W at 2.69 Å, 0 to 3 Mo at 2.68 Å
   Mo: 0 to 6 Te at 2.68 Å, 0 to 6 Mo at 3.32 Å, 0 to 6 S at 2.44 Å
   W: 6 Te at 2.69 Å, 6 W at 3.32 Å
   S: 3 Mo at 2.44 Å

G) P3m1, 350.2 Å³ per formula unit, energy above the lowest 0 meV/atom
   Te: 3 Mo at 2.68 Å
   Mo: 0 to 6 S at 2.44 Å, 0 to 6 Te at 2.68 Å, 0 to 6 Mo at 3.32 Å
   W: 6 S at 2.44 Å
   S: 0 to 3 W at 2.44 Å, 0 to 3 Mo at 2.44 Å

H) P3m1, 339.0 Å³ per formula unit, energy above the lowest 38 meV/atom
   Te: 0 to 3 Mo at 2.68 Å, 0 to 3 W at 2.69 Å
   Mo: 0 to 6 S at 2.44 Å, 0 to 6 Te at 2.68 Å, 0 to 6 Mo at 3.32 Å
   W: 6 Te at 2.69 Å, 6 W at 3.32 Å
   S: 3 Mo at 2.44 Å

* * *

Polymorphs of Mo3WTe4Se2S2 (±8 kJ/mol)

1) P3m1, 340.2 Å³ per formula unit, energy above the lowest 65.8 kJ/mol; a = 3.359 Å, c = 34.818 Å
   Te: 0 to 3 W at 2.69 Å, 0 to 3 Mo at 2.69 Å
   Mo: 0 to 6 Te at 2.69 Å, 0 to 6 Mo at 3.36 Å, 0 to 6 S at 2.45 Å, 0 to 6 Se at 2.54 Å
   W: 6 Te at 2.69 Å, 6 W at 3.36 Å
   Se: 3 Mo at 2.54 Å
   S: 3 Mo at 2.45 Å
2) P3m1, 351.4 Å³ per formula unit, energy above the lowest 64.5 kJ/mol; a = 3.358 Å, c = 35.986 Å
   Te: 0 to 3 Mo at 2.69 Å, 0 to 3 W at 2.69 Å
   Mo: 0 to 6 S at 2.45 Å, 0 to 6 Se at 2.54 Å, 0 to 6 Te at 2.69 Å, 0 to 6 Mo at 3.36 Å
   W: 6 Te at 2.69 Å, 6 W at 3.36 Å
   Se: 3 Mo at 2.54 Å
   S: 3 Mo at 2.45 Å
3) P3m1, 352.5 Å³ per formula unit, energy above the lowest 42.7 kJ/mol; a = 3.353 Å, c = 36.210 Å
   Te: 3 Mo at 2.69 Å
   Mo: 0 to 6 S at 2.45 Å, 0 to 6 Te at 2.69 Å, 0 to 6 Mo at 3.35 Å
   W: 6 Se at 2.54 Å
   Se: 3 W at 2.54 Å
   S: 3 Mo at 2.45 Å
4) P3m1, 259.5 Å³ per formula unit, energy above the lowest 0.0 kJ/mol; a = 3.352 Å, c = 26.666 Å
   Te: 3 Mo at 2.69 Å
   Mo: 0 to 6 Se at 2.54 Å, 0 to 6 Te at 2.69 Å, 0 to 6 Mo at 3.35 Å
   W: 6 S at 2.45 Å
   Se: 3 Mo at 2.54 Å
   S: 3 W at 2.45 Å
5) P3m1, 351.7 Å³ per formula unit, energy above the lowest 42.4 kJ/mol; a = 3.353 Å, c = 36.124 Å
   Te: 3 Mo at 2.69 Å
   Mo: 0 to 6 S at 2.45 Å, 0 to 6 Te at 2.69 Å, 0 to 6 Mo at 3.35 Å
   W: 6 Se at 2.54 Å
   Se: 3 W at 2.54 Å
   S: 3 Mo at 2.45 Å
6) P3m1, 341.0 Å³ per formula unit, energy above the lowest 43.2 kJ/mol; a = 3.355 Å, c = 34.978 Å
   Te: 3 Mo at 2.69 Å
   Mo: 0 to 6 Te at 2.69 Å, 0 to 6 Mo at 3.36 Å, 0 to 6 S at 2.45 Å
   W: 6 Se at 2.54 Å
   Se: 3 W at 2.54 Å
   S: 3 Mo at 2.45 Å